## Crystal structures (computed, machine-learned potential, ±0.7 kcal/mol per atom)

### FeMoClO4
Space group P4/nmm (No. 129), 14 atoms in the conventional cell, origin choice 2
Cell: a = 6.678 Å, c = 5.181 Å
Fe ×2 at 0.2500 0.2500 0.2731; neighbours 4 O at 1.95 Å, 2 Cl at 2.22–2.96 Å
Mo ×2 at 0.2500 0.7500 0.0000; neighbours 4 O at 1.76 Å
Cl ×2 at 0.2500 0.2500 0.7022; neighbours 2 Fe at 2.22–2.96 Å
O ×8 at 0.9632 0.2500 0.2000; neighbours 1 Mo at 1.76 Å, 1 Fe at 1.95 Å
Volume 115.5 Å³ per formula unit, formation energy -277 kcal/mol

---

### FeMoClO4
Space group P4/nmm (No. 129), 14 atoms in the conventional cell, origin choice 2
Cell: a = 6.671 Å, c = 5.208 Å
Fe ×2 at 0.2500 0.2500 0.7258; neighbours 4 O at 1.95 Å, 2 Cl at 2.22–2.99 Å
Mo ×2 at 0.7500 0.2500 0.0000; neighbours 4 O at 1.76 Å
Cl ×2 at 0.7500 0.7500 0.7007; neighbours 2 Fe at 2.22–2.99 Å
O ×8 at 0.4634 0.7500 0.1990; neighbours 1 Mo at 1.76 Å, 1 Fe at 1.95 Å
Volume 115.9 Å³ per formula unit, formation energy -277 kcal/mol